NiTmO3 polymorphs (calculated, ±0.8 kcal/mol)

1) P2_1/c, 51.6 Å³ per formula unit, energy above the lowest 0.0 kcal/mol; a = 5.114 Å, b = 5.503 Å, c = 8.925 Å, β = 124.7 °
   Tm (0.228, 0.578, 0.250): 9 O at 2.20–3.07 Å
   Ni (0.000, 0.500, 0.500): 6 O at 1.98–2.04 Å
   Ni (0.500, 0.500, 0.000): 6 O at 1.88–1.91 Å
   O (0.367, 0.964, 0.257): 2 Ni at 1.88–1.98 Å, 3 Tm at 2.20–3.07 Å
   O (0.145, 0.814, 0.448): 2 Ni at 1.90–2.04 Å, 3 Tm at 2.24–2.55 Å
   O (0.736, 0.704, 0.556): 2 Ni at 1.91–2.03 Å, 3 Tm at 2.25–2.57 Å
2) Pnma, 51.6 Å³ per formula unit, energy above the lowest 0.6 kcal/mol; a = 5.612 Å, b = 7.226 Å, c = 5.091 Å
   Tm (0.586, 0.250, 0.523): 9 O at 2.21–3.07 Å
   Ni (0.500, 0.500, 0.000): 6 O at 1.90–2.06 Å
   O (0.965, 0.250, 0.389): 2 Ni at 1.90 Å, 3 Tm at 2.21–3.07 Å
   O (0.815, 0.447, 0.807): 2 Ni at 1.91–2.06 Å, 3 Tm at 2.25–2.51 Å

* * *

Mixtures of solids and their lowest-energy products at 0 K

Tm2O3 + Tc: no products of lower energy found
Au2O3 + 2 Ga → 2 Au + Ga2O3   -11.07 ± 0.14 eV
MgBr2 + Pd: no products of lower energy found

* * *

Tm2O3 + MnO: no products of lower energy found

PtSe2 + P2Se5 = 7 Se + PtP2
Formation energies (eV): PtSe2 -1.18; P2Se5 -0.27; Se 0.00; PtP2 -2.21.
ΔE = 7×(0.00) + 1×(-2.21) − 1×(-1.18) − 1×(-0.27) = -0.76 ± 0.4 eV

CF4 + ThF4: no products of lower energy found

VF5 + Ni = NiF2 + VF3
Formation energies (eV): VF5 -15.63; Ni 0.00; NiF2 -6.84; VF3 -12.67.
ΔE = 1×(-6.84) + 1×(-12.67) − 1×(-15.63) − 1×(0.00) = -3.88 ± 0.14 eV

ErF3 + HgF2: no products of lower energy found

Zr3N4 + NH3: no products of lower energy found

Sm2Se3 + SrSe: no products of lower energy found

SmBr3 + TbBr3: no products of lower energy found

* * *

Numbers of O neighbours of Tm, 571 sites with O alone

| neighbours | share |
| --- | --- |
| 6 | 37% |
| 8 | 30% |
| 7 | 21% |
| 9 | 5% |
| other | 6% |

* * *

Mixtures of solids and their lowest-energy products at 0 K

4 Tm2O3 + 15 Al → 5 TmAl2 + Tm3Al5O12
Formation energies (kJ/mol): Tm2O3 -1900.6; Al 0.0; TmAl2 -159.8; Tm3Al5O12 -7175.3.
ΔE = 5×(-159.8) + 1×(-7175.3) − 4×(-1900.6) − 15×(0.0) ≈ -372 ± 70 kJ/mol

ErI3 + HfI4: no products of lower energy found

PI3 + SbI3: no products of lower energy found

* * *

Tm2O3 + K2O → 2 KTmO2   -145 ± 13 kJ/mol
PtF4 + AlF3: no products of lower energy found
BaSe + Ca: no products of lower energy found